Relaxed crystal structures (computed, ±0.05 eV per atom)

### MgTe3Cl6O6
Space group P1 (No. 1), 16 atoms in the conventional cell
Cell: a = 5.638 Å, b = 7.355 Å, c = 8.555 Å, α = 82.21 °, β = 76.73 °, γ = 73.74 °
Mg ×1 at 0.8264 0.8970 0.1377; neighbours 4 O at 2.05–2.17 Å, 2 Cl at 2.45 Å
Te ×1 at 0.1299 0.7456 0.7704; neighbours 1 O at 2.16 Å, 3 Cl at 2.29–2.71 Å
Te ×1 at 0.2795 0.0105 0.4947; neighbours 1 O at 1.99 Å, 2 Cl at 2.41–2.53 Å
Te ×1 at 0.2884 0.1012 0.0023; neighbours 5 O at 1.95–2.25 Å
Cl ×1 at 0.1687 0.4777 0.6131; neighbours 1 Te at 2.47 Å
Cl ×1 at 0.0337 0.5702 0.0683; neighbours 1 Mg at 2.45 Å, 1 Te at 2.71 Å
Cl ×1 at 0.6936 0.7658 0.4135; neighbours 1 Mg at 2.46 Å, 1 Te at 2.53 Å
Cl ×1 at 0.8337 0.1611 0.5547; neighbours 1 Te at 2.41 Å
Cl ×1 at 0.5409 0.6000 0.7854; neighbours 1 Te at 2.29 Å
Cl ×1 at 0.6376 0.3357 0.1369; neighbours 1 O at 1.69 Å
O ×1 at 0.0908 0.9653 0.9252; neighbours 2 Te at 1.95–2.16 Å, 1 Mg at 2.17 Å
O ×1 at 0.5336 0.1371 0.1642; neighbours 1 Cl at 1.69 Å, 1 Mg at 2.05 Å, 1 Te at 2.25 Å
O ×1 at 0.6104 0.9661 0.8638; neighbours 1 O at 1.56 Å, 1 Te at 2.00 Å
O ×1 at 0.2260 0.8856 0.3177; neighbours 1 O at 1.45 Å, 1 Te at 1.99 Å
O ×1 at 0.5379 0.8583 0.0308; neighbours 1 O at 1.56 Å, 1 Te at 1.97 Å, 1 Mg at 2.14 Å
O ×1 at 0.0689 0.0228 0.2213; neighbours 1 O at 1.45 Å, 1 Te at 2.10 Å, 1 Mg at 2.14 Å
Volume 330.5 Å³ per formula unit, formation energy −11.22 eV per formula unit

### BaSrHfZrO6
Space group F-43m (No. 216), 40 atoms in the conventional cell
Cell: a = 8.294 Å
Ba ×4 at 0.0000 0.0000 0.0000; neighbours 12 O at 2.93 Å
Sr ×4 at 0.5000 0.5000 0.5000; neighbours 12 O at 2.93 Å
Hf ×4 at 0.2500 0.7500 0.2500; neighbours 6 O at 2.07 Å
Zr ×4 at 0.7500 0.7500 0.2500; neighbours 6 O at 2.08 Å
O ×24 at 0.4995 0.7500 0.2500; neighbours 1 Hf at 2.07 Å, 1 Zr at 2.08 Å, 2 Ba at 2.93 Å, 2 Sr at 2.93 Å
Volume 142.6 Å³ per formula unit, formation energy −36.80 eV per formula unit
Same arrangement of atoms: CaPrMnSbO6, KNdFeSnO6, BaSrLaBiO6, BaSrNbWO6

### Cu2ZnAl
Space group Cm (No. 8), 8 atoms in the conventional cell
Cell: a = 9.177 Å, b = 2.880 Å, c = 4.237 Å, β = 112.23 °
Al ×2 at 0.7422 0.0000 0.2035; neighbours 7 Cu at 2.54–2.66 Å, 4 Zn at 2.73–3.02 Å, 2 Al at 2.88 Å
Zn ×2 at 0.0082 0.5000 0.5482; neighbours 7 Cu at 2.55–2.65 Å, 4 Al at 2.73–3.02 Å, 2 Zn at 2.88 Å
Cu ×2 at 0.7555 0.5000 0.7084; neighbours 4 Al at 2.54–2.59 Å, 3 Zn at 2.55–2.65 Å, 6 Cu at 2.55–3.20 Å
Cu ×2 at 0.9945 0.0000 0.0399; neighbours 4 Zn at 2.55–2.57 Å, 6 Cu at 2.55–3.20 Å, 3 Al at 2.56–2.66 Å
Volume 51.8 Å³ per formula unit, formation energy −0.60 eV per formula unit

### Na6La6Ta2Si5S7O48
Space group P1 (No. 1), 222 atoms in the conventional cell
Cell: a = 8.884 Å, b = 15.218 Å, c = 23.539 Å, α = 90.33 °, β = 90.14 °, γ = 90.50 °
Na: neighbours 4 to 8 O at 2.18–3.04 Å
La: neighbours 6 to 9 O at 2.20–3.39 Å
Ta: neighbours 6 O at 1.81–2.25 Å
Si: neighbours 4 O at 1.57–1.74 Å
S: neighbours 4 O at 1.43–1.54 Å
O: neighbours 0 to 1 Si at 1.57–1.74 Å, 0 to 3 Na at 2.18–3.04 Å, 0 to 2 La at 2.20–3.39 Å, 0 to 1 S at 1.43–1.54 Å, 0 to 1 Ta at 1.81–2.25 Å
Volume 1060.7 Å³ per formula unit, formation energy −193.21 eV per formula unit

### NiS2
Space group C2/m (No. 12), 12 atoms in the conventional cell
Cell: a = 4.755 Å, b = 4.970 Å, c = 7.654 Å, β = 95.26 °
Ni ×4 at 0.2256 0.0000 0.3368; neighbours 6 S at 2.22–2.50 Å
S ×4 at 0.7972 0.0000 0.9541; neighbours 1 S at 1.99 Å, 1 Ni at 2.22 Å
S ×4 at 0.2686 0.0000 0.6313; neighbours 5 Ni at 2.24–2.50 Å
Volume 45.0 Å³ per formula unit, formation energy −0.64 eV per formula unit

### Zr2OsCo
Space group Fm-3m (No. 225), 16 atoms in the conventional cell
Cell: a = 6.466 Å
Zr ×8 at 0.7500 0.7500 0.7500; neighbours 4 Os at 2.80 Å, 4 Co at 2.80 Å, 6 Zr at 3.23 Å
Co ×4 at 0.0000 0.0000 0.0000; neighbours 8 Zr at 2.80 Å, 6 Os at 3.23 Å
Os ×4 at 0.5000 0.5000 0.5000; neighbours 8 Zr at 2.80 Å, 6 Co at 3.23 Å
Volume 67.6 Å³ per formula unit, formation energy −1.84 eV per formula unit
Same arrangement of atoms: IrRhAl2, Hf2MnFe, Yb2RhCu, YErRu2

### Ca5P3ClO12
Space group P6_3/m (No. 176), 42 atoms in the conventional cell
Cell: a = 9.661 Å, c = 6.665 Å
Ca ×6 at 0.0147 0.7531 0.7500; neighbours 6 O at 2.29–3.12 Å, 2 Cl at 2.97 Å
Ca ×4 at 0.6667 0.3333 0.5042; neighbours 9 O at 2.38–2.79 Å
P ×6 at 0.5889 0.6217 0.7500; neighbours 4 O at 1.53–1.55 Å
Cl ×2 at 0.0000 0.0000 0.5000; neighbours 6 Ca at 2.97 Å
O ×6 at 0.4969 0.1466 0.7500; neighbours 1 P at 1.53 Å, 3 Ca at 2.38–3.12 Å
O ×12 at 0.6452 0.7311 0.5648; neighbours 1 P at 1.54 Å, 3 Ca at 2.33–2.79 Å
O ×6 at 0.5343 0.1302 0.2500; neighbours 1 P at 1.55 Å, 3 Ca at 2.29–2.42 Å
Volume 269.4 Å³ per formula unit, formation energy −68.56 eV per formula unit
Same arrangement of atoms: Pb5V3O12F, Sr5P3BrO12, Sr5P3ClO12, Sr5V3BrO12

### ErNi7B3
Space group I4_1/amd (No. 141), 88 atoms in the conventional cell, origin choice 2
Cell: a = 7.621 Å, c = 15.483 Å
Er ×8 at 0.0000 0.2500 0.0919; neighbours 14 Ni at 2.60–3.10 Å, 4 B at 2.87 Å
Ni ×16 at 0.8109 0.0609 0.3750; neighbours 4 B at 2.13–2.23 Å, 10 Ni at 2.46–2.90 Å, 2 Er at 2.82 Å
Ni ×16 at 0.5000 0.0373 0.2680; neighbours 3 B at 2.01–2.08 Å, 9 Ni at 2.52–2.90 Å, 2 Er at 2.71–2.77 Å
Ni ×16 at 0.0000 0.4117 0.9311; neighbours 2 B at 2.04 Å, 9 Ni at 2.46–2.77 Å, 2 Er at 2.60–2.78 Å
Ni ×8 at 0.5000 0.5000 0.0000; neighbours 4 B at 2.17–2.21 Å, 8 Ni at 2.46–2.52 Å, 2 Er at 3.10 Å
B ×16 at 0.7900 0.5000 0.0000; neighbours 7 Ni at 2.01–2.21 Å, 2 Er at 2.87 Å
B ×8 at 0.5000 0.7500 0.9334; neighbours 1 B at 1.81 Å, 8 Ni at 2.08–2.23 Å
Volume 112.4 Å³ per formula unit, formation energy −4.49 eV per formula unit